Crystal structure (calculated, ±0.7 kcal/mol per atom)

Ag16Tl2Te11
Space group P1 (No. 1), 58 atoms in the conventional cell
Cell: a = 10.655 Å, b = 10.988 Å, c = 14.268 Å, α = 72.44 °, β = 73.58 °, γ = 64.85 °
Tl ×1 at 0.7778 0.8413 0.5639
Tl ×1 at 0.6691 0.6731 0.9022
Tl ×1 at 0.3402 0.3239 0.0591
Tl ×1 at 0.2227 0.1827 0.3910
Ag ×1 at 0.7285 0.3811 0.2137
Ag ×1 at 0.2819 0.7083 0.2486
Ag ×1 at 0.5198 0.7677 0.2473
Ag ×1 at 0.6233 0.9180 0.0436
Ag ×1 at 0.8305 0.3956 0.3715
Ag ×1 at 0.2143 0.9988 0.2093
Ag ×1 at 0.1026 0.5797 0.4101
Ag ×1 at 0.0023 0.5499 0.2232
Ag ×1 at 0.7727 0.8352 0.2067
Ag ×1 at 0.8866 0.0930 0.3264
Ag ×1 at 0.8707 0.0078 0.7550
Ag ×1 at 0.3719 0.7584 0.4593
Ag ×1 at 0.6227 0.1490 0.5880
Ag ×1 at 0.1667 0.6150 0.5852
Ag ×1 at 0.5701 0.8937 0.3994
Ag ×1 at 0.1155 0.8935 0.5900
Ag ×1 at 0.2452 0.2057 0.7626
Ag ×1 at 0.9973 0.4507 0.7210
Ag ×1 at 0.6277 0.5420 0.5267
Ag ×1 at 0.9232 0.4047 0.5570
Ag ×1 at 0.9245 0.8755 0.9847
Ag ×1 at 0.1535 0.8394 0.7919
Ag ×1 at 0.2061 0.0833 0.9820
Ag ×1 at 0.3609 0.4018 0.8386
Ag ×1 at 0.7122 0.2911 0.7034
Ag ×1 at 0.3855 0.6597 0.6823
Ag ×1 at 0.0920 0.6113 0.9327
Ag ×1 at 0.9153 0.2379 0.0589
Ag ×1 at 0.7913 0.3304 0.8737
Ag ×1 at 0.7015 0.1316 0.1887
Ag ×1 at 0.1842 0.6904 0.0811
Ag ×1 at 0.0980 0.1264 0.6550
Te ×1 at 0.9852 0.9424 0.1480
Te ×1 at 0.7099 0.5451 0.7074
Te ×1 at 0.5065 0.0017 0.7590
Te ×1 at 0.9702 0.7311 0.7446
Te ×1 at 0.6227 0.3878 0.0539
Te ×1 at 0.3920 0.8383 0.0594
Te ×1 at 0.8391 0.6545 0.0716
Te ×1 at 0.6047 0.1352 0.3992
Te ×1 at 0.5303 0.5178 0.3611
Te ×1 at 0.1022 0.8382 0.4081
Te ×1 at 0.2089 0.3441 0.5571
Te ×1 at 0.8210 0.6538 0.3975
Te ×1 at 0.8932 0.1647 0.5374
Te ×1 at 0.4331 0.4171 0.6333
Te ×1 at 0.3765 0.9192 0.5853
Te ×1 at 0.0906 0.3654 0.9075
Te ×1 at 0.5943 0.1165 0.8679
Te ×1 at 0.3564 0.6329 0.8975
Te ×1 at 0.0301 0.2741 0.2126
Te ×1 at 0.4748 0.0403 0.2150
Te ×1 at 0.2800 0.4610 0.2429
Te ×1 at 0.0171 0.0815 0.8636
Volume 709.2 Å³ per formula unit, formation energy -54 kcal/mol

* * *

Crystal structure (±0.03 eV/atom)

Co2Mn3CrP6O24
Space group P1 (No. 1), 36 atoms in the conventional cell
Cell: a = 8.259 Å, b = 8.333 Å, c = 8.372 Å, α = 119.78 °, β = 90.09 °, γ = 119.32 °
Mn ×1 at 0.6411 0.7161 0.3580; neighbours 6 O at 1.83–1.94 Å
Mn ×1 at 0.8617 0.2863 0.1424; neighbours 6 O at 1.87–2.14 Å
Mn ×1 at 0.3572 0.2827 0.6407; neighbours 6 O at 1.82–1.93 Å
Cr ×1 at 0.1409 0.7204 0.8599; neighbours 6 O at 1.91–2.00 Å
Co ×1 at 0.9976 0.9982 0.9995; neighbours 6 O at 2.04–2.14 Å
Co ×1 at 0.4989 0.9991 0.5002; neighbours 6 O at 2.12–2.18 Å
P ×1 at 0.9584 0.2090 0.4599; neighbours 4 O at 1.49–1.57 Å
P ×1 at 0.5408 0.7836 0.7457; neighbours 4 O at 1.50–1.57 Å
P ×1 at 0.2503 0.4990 0.0395; neighbours 4 O at 1.49–1.56 Å
P ×1 at 0.7483 0.5015 0.9606; neighbours 4 O at 1.50–1.56 Å
P ×1 at 0.4599 0.2123 0.2508; neighbours 4 O at 1.50–1.56 Å
P ×1 at 0.0436 0.7970 0.5455; neighbours 4 O at 1.48–1.57 Å
O ×1 at 0.4915 0.5522 0.6732; neighbours 1 P at 1.52 Å, 1 Mn at 1.82 Å
O ×1 at 0.3147 0.3774 0.8773; neighbours 1 P at 1.52 Å, 1 Mn at 1.84 Å
O ×1 at 0.1186 0.1775 0.4951; neighbours 1 P at 1.52 Å, 1 Mn at 1.84 Å
O ×1 at 0.9435 0.1739 0.2601; neighbours 1 P at 1.54 Å, 1 Mn at 1.96 Å, 1 Co at 2.14 Å
O ×1 at 0.9906 0.4244 0.6204; neighbours 1 P at 1.49 Å, 1 Cr at 1.93 Å
O ×1 at 0.7548 0.0207 0.4383; neighbours 1 P at 1.57 Å, 1 Mn at 1.94 Å, 1 Co at 2.12 Å
O ×1 at 0.7413 0.9503 0.9004; neighbours 1 P at 1.52 Å, 1 Co at 2.04 Å, 1 Mn at 2.14 Å
O ×1 at 0.5562 0.8194 0.5776; neighbours 1 P at 1.57 Å, 1 Mn at 1.91 Å, 1 Co at 2.13 Å
O ×1 at 0.8082 0.3731 0.9924; neighbours 1 P at 1.50 Å, 1 Mn at 1.87 Å
O ×1 at 0.4171 0.6796 0.2404; neighbours 1 P at 1.56 Å, 1 Mn at 1.91 Å, 1 Co at 2.18 Å
O ×1 at 0.9104 0.6852 0.9453; neighbours 1 P at 1.53 Å, 1 Cr at 1.97 Å, 1 Co at 2.12 Å
O ×1 at 0.6203 0.1839 0.1903; neighbours 1 P at 1.50 Å, 1 Mn at 1.88 Å
O ×1 at 0.3851 0.8183 0.8102; neighbours 1 P at 1.50 Å, 1 Cr at 1.91 Å
O ×1 at 0.0874 0.3147 0.0557; neighbours 1 P at 1.54 Å, 1 Mn at 1.95 Å, 1 Co at 2.14 Å
O ×1 at 0.5828 0.3198 0.7593; neighbours 1 P at 1.56 Å, 1 Mn at 1.92 Å, 1 Co at 2.18 Å
O ×1 at 0.1905 0.6274 0.0102; neighbours 1 P at 1.49 Å, 1 Cr at 1.91 Å
O ×1 at 0.4433 0.1778 0.4190; neighbours 1 P at 1.56 Å, 1 Mn at 1.93 Å, 1 Co at 2.14 Å
O ×1 at 0.2596 0.0351 0.0908; neighbours 1 P at 1.53 Å, 1 Cr at 2.00 Å, 1 Co at 2.11 Å
O ×1 at 0.2462 0.9848 0.5650; neighbours 1 P at 1.57 Å, 1 Mn at 1.90 Å, 1 Co at 2.12 Å
O ×1 at 0.0208 0.5855 0.3937; neighbours 1 P at 1.48 Å, 1 Mn at 1.98 Å
O ×1 at 0.0572 0.8365 0.7460; neighbours 1 P at 1.53 Å, 1 Cr at 1.97 Å, 1 Co at 2.09 Å
O ×1 at 0.8790 0.8185 0.5007; neighbours 1 P at 1.53 Å, 1 Mn at 1.83 Å
O ×1 at 0.6821 0.6211 0.1214; neighbours 1 P at 1.52 Å, 1 Mn at 1.84 Å
O ×1 at 0.5001 0.4377 0.3147; neighbours 1 P at 1.52 Å, 1 Mn at 1.84 Å
Volume 412.6 Å³ per formula unit, formation energy -2.216 eV/atom